## Crystal structures of MgLa3Ti4O12 (computed, machine-learned potential, ±7 meV/atom)

A) Amm2, 234.7 Å³ per formula unit, relative energy 0 meV/atom; a = 7.895 Å, b = 7.722 Å, c = 7.698 Å
   La: 10 to 12 O at 2.36–3.33 Å
   Mg: 4 O at 2.12–2.17 Å
   Ti: 6 O at 1.96–2.06 Å
   O: 2 Ti at 1.96–2.06 Å, 2 to 4 La at 2.36–3.33 Å, 0 to 1 Mg at 2.12–2.17 Å
B) P1, 267.7 Å³ per formula unit, relative energy 244 meV/atom; a = 5.359 Å, b = 5.439 Å, c = 9.382 Å, α = 83.0 °, β = 81.7 °, γ = 84.2 °
   La: 8 to 10 O at 2.30–3.27 Å
   Mg: 6 O at 2.01–2.44 Å
   Ti: 5 to 6 O at 1.79–2.30 Å
   O: 1 to 2 Ti at 1.79–2.30 Å, 2 to 3 La at 2.30–3.27 Å, 0 to 1 Mg at 2.01–2.44 Å


## Relaxed crystal structures (±0.7 kcal/mol per atom)

### Na6La4Ti4Si5S7O48
Space group P1 (No. 1), 222 atoms in the conventional cell
Cell: a = 8.805 Å, b = 15.236 Å, c = 22.514 Å, α = 89.81 °, β = 90.00 °, γ = 89.57 °
Na: neighbours 6 to 10 O at 2.19–3.05 Å
La: neighbours 7 to 9 O at 2.22–3.41 Å
Ti: neighbours 6 O at 1.75–2.49 Å
Si: neighbours 4 O at 1.57–1.68 Å
S: neighbours 4 O at 1.44–1.52 Å
O: neighbours 0 to 1 S at 1.44–1.52 Å, 0 to 2 La at 2.22–3.41 Å, 0 to 1 Ti at 1.75–2.49 Å, 0 to 1 Si at 1.57–1.68 Å, 0 to 2 Na at 2.19–3.05 Å
Volume 1006.7 Å³ per formula unit, formation energy -4416 kcal/mol

---

### Na10La4Ti4Si7S5O48
Space group P1 (No. 1), 234 atoms in the conventional cell
Cell: a = 9.118 Å, b = 15.841 Å, c = 22.734 Å, α = 97.67 °, β = 91.16 °, γ = 90.29 °
Na: neighbours 4 to 9 O at 2.19–3.05 Å
La: neighbours 6 to 8 O at 2.24–3.15 Å
Ti: neighbours 4 to 6 O at 1.76–2.82 Å
Si: neighbours 4 O at 1.57–1.71 Å
S: neighbours 4 O at 1.44–1.52 Å
O: neighbours 0 to 1 S at 1.44–1.52 Å, 0 to 3 Na at 2.19–3.05 Å, 0 to 2 La at 2.24–3.15 Å, 0 to 1 Si at 1.57–1.71 Å, 0 to 1 Ti at 1.76–2.82 Å
Volume 1084.5 Å³ per formula unit, formation energy -4810 kcal/mol

---

### NaLaTiSiS2O12
Space group Cc (No. 9), 216 atoms in the conventional cell
Cell: a = 15.516 Å, b = 8.778 Å, c = 23.258 Å, β = 91.37 °
Na ×4 at 0.0323 0.7899 0.4843
Na ×4 at 0.1892 0.3239 0.8214
Na ×4 at 0.4094 0.1293 0.1565
La ×4 at 0.4961 0.4897 0.6305
La ×4 at 0.1615 0.5304 0.9661
La ×4 at 0.3358 0.9948 0.3031
Ti ×4 at 0.0089 0.9906 0.3497
Ti ×4 at 0.1544 0.4871 0.6833
Ti ×4 at 0.3280 0.0120 0.0178
Si ×4 at 0.0219 0.7262 0.2484
Si ×4 at 0.0122 0.5854 0.5795
Si ×4 at 0.1832 0.1105 0.9166
S ×4 at 0.3494 0.5869 0.2483
S ×4 at 0.1230 0.1859 0.2541
S ×4 at 0.1951 0.2057 0.5888
S ×4 at 0.2785 0.6683 0.5865
S ×4 at 0.3611 0.7325 0.9223
S ×4 at 0.4508 0.1975 0.9203
O ×4 at 0.0438 0.8332 0.3059
O ×4 at 0.3977 0.4985 0.2922
O ×4 at 0.0652 0.1571 0.3037
O ×4 at 0.4954 0.6819 0.6928
O ×4 at 0.0919 0.8953 0.7038
O ×4 at 0.4028 0.3719 0.7002
O ×4 at 0.2119 0.3234 0.6339
O ×4 at 0.0589 0.5103 0.6392
O ×4 at 0.2147 0.6519 0.6318
O ×4 at 0.1518 0.7275 0.0391
O ×4 at 0.2633 0.4360 0.0393
O ×4 at 0.0725 0.4318 0.0262
O ×4 at 0.3845 0.8440 0.9691
O ×4 at 0.2333 0.0222 0.9702
O ×4 at 0.3879 0.1752 0.9668
O ×4 at 0.3165 0.1938 0.3746
O ×4 at 0.4400 0.9231 0.3773
O ×4 at 0.2369 0.8915 0.3601
O ×4 at 0.4442 0.3325 0.4040
O ×4 at 0.4342 0.6520 0.3933
O ×4 at 0.0907 0.9855 0.4044
O ×4 at 0.1443 0.0815 0.6115
O ×4 at 0.4913 0.2625 0.5856
O ×4 at 0.3659 0.6461 0.6105
O ×4 at 0.1176 0.3537 0.7359
O ×4 at 0.1207 0.6482 0.7434
O ×4 at 0.2743 0.5048 0.7290
O ×4 at 0.3082 0.6126 0.9459
O ×4 at 0.1543 0.2823 0.9305
O ×4 at 0.0389 0.6947 0.9434
O ×4 at 0.2811 0.8540 0.0719
O ×4 at 0.2725 0.1709 0.0664
O ×4 at 0.4239 0.0145 0.0686
O ×4 at 0.4510 0.0985 0.2587
O ×4 at 0.3166 0.7280 0.2744
O ×4 at 0.2109 0.1396 0.2688
Volume 263.9 Å³ per formula unit, formation energy -1030 kcal/mol

---

### Na8La2Ti2Si5SO24
Space group P1 (No. 1), 126 atoms in the conventional cell
Cell: a = 9.069 Å, b = 9.078 Å, c = 22.354 Å, α = 89.79 °, β = 89.34 °, γ = 60.41 °
Na: neighbours 4 to 8 O at 2.21–3.04 Å
La: neighbours 6 to 9 O at 2.27–3.33 Å
Ti: neighbours 5 to 6 O at 1.77–2.34 Å
Si: neighbours 4 O at 1.60–1.69 Å
S: neighbours 4 O at 1.46–1.49 Å
O: neighbours 0 to 1 Si at 1.60–1.69 Å, 1 to 4 Na at 2.21–3.04 Å, 0 to 2 La at 2.27–3.33 Å, 0 to 1 Ti at 1.77–2.34 Å, 0 to 1 S at 1.46–1.49 Å
Volume 533.4 Å³ per formula unit, formation energy -2749 kcal/mol